# Crystal structure (computed, from a machine-learned potential, ±0.03 eV/atom)

YBrO
Space group P4/nmm (No. 129), 6 atoms in the conventional cell
Cell: a = 3.820 Å, c = 8.213 Å
Y ×2; neighbours 4 O at 2.22 Å, 5 Br at 3.15–3.87 Å
Br ×2; neighbours 5 Y at 3.15–3.87 Å
O ×2; neighbours 4 Y at 2.22 Å
Volume 59.9 Å³ per formula unit, formation energy -3.303 eV/atom
Same arrangement of atoms: ThNI, LaIO, TmBrO, GdBrO

* * *

# Crystal structures (±0.05 eV per atom)

### Mg5Si9
Space group P1 (No. 1), 28 atoms in the conventional cell
Cell: a = 7.333 Å, b = 7.471 Å, c = 10.367 Å, α = 85.39 °, β = 83.68 °, γ = 63.01 °
Mg ×1 at 0.5402 0.5149 0.7901; neighbours 5 Si at 2.80–3.10 Å, 4 Mg at 3.16–3.49 Å
Mg ×1 at 0.1562 0.7601 0.4291; neighbours 6 Si at 2.68–3.08 Å, 4 Mg at 3.06–3.23 Å
Mg ×1 at 0.9119 0.5130 0.5366; neighbours 5 Si at 2.67–3.08 Å, 4 Mg at 3.07–3.26 Å
Mg ×1 at 0.2751 0.3245 0.3209; neighbours 7 Si at 2.62–2.90 Å, 5 Mg at 2.94–3.28 Å
Mg ×1 at 0.2535 0.0794 0.5530; neighbours 7 Si at 2.65–3.07 Å, 4 Mg at 2.94–3.18 Å
Mg ×1 at 0.6917 0.9651 0.4066; neighbours 6 Si at 2.77–3.13 Å, 4 Mg at 3.06–3.26 Å
Mg ×1 at 0.3789 0.5933 0.0860; neighbours 9 Si at 2.82–3.15 Å, 4 Mg at 3.17–3.41 Å
Mg ×1 at 0.7276 0.0579 0.8847; neighbours 10 Si at 2.71–3.08 Å, 3 Mg at 3.16–3.40 Å
Mg ×1 at 0.8788 0.3270 0.0341; neighbours 6 Si at 2.64–3.14 Å, 4 Mg at 2.99–3.49 Å
Mg ×1 at 0.0672 0.5627 0.8766; neighbours 6 Si at 2.72–3.03 Å, 4 Mg at 2.99–3.41 Å
Si ×1 at 0.6195 0.1797 0.1487; neighbours 3 Si at 2.49–2.51 Å, 5 Mg at 2.73–2.98 Å
Si ×1 at 0.4088 0.9565 0.9239; neighbours 5 Si at 2.32–2.59 Å, 1 Mg at 2.75 Å
Si ×1 at 0.9586 0.2098 0.3789; neighbours 3 Si at 2.42–2.45 Å, 4 Mg at 2.75–3.02 Å
Si ×1 at 0.9107 0.8097 0.6641; neighbours 2 Si at 2.35 Å, 5 Mg at 2.67–3.13 Å
Si ×1 at 0.9687 0.6600 0.2462; neighbours 2 Si at 2.36–2.56 Å, 4 Mg at 2.62–3.12 Å
Si ×1 at 0.9895 0.2411 0.7686; neighbours 2 Si at 2.56–2.60 Å, 6 Mg at 2.75–3.03 Å
Si ×1 at 0.5878 0.7493 0.2492; neighbours 4 Si at 2.38–2.62 Å, 2 Mg at 2.77–3.01 Å
Si ×1 at 0.3652 0.2379 0.7490; neighbours 3 Si at 2.50–2.59 Å, 4 Mg at 2.74–2.96 Å
Si ×1 at 0.2109 0.0153 0.2102; neighbours 4 Si at 2.42–2.62 Å, 4 Mg at 2.90–3.15 Å
Si ×1 at 0.8273 0.1452 0.5967; neighbours 4 Si at 2.36–2.56 Å, 4 Mg at 2.92–3.08 Å
Si ×1 at 0.1427 0.8864 0.8831; neighbours 3 Si at 2.32–2.60 Å, 4 Mg at 2.71–3.10 Å
Si ×1 at 0.9847 0.9224 0.1101; neighbours 4 Si at 2.36–2.50 Å, 3 Mg at 2.82–2.98 Å
Si ×1 at 0.6198 0.4143 0.3062; neighbours 4 Si at 2.42–2.55 Å, 2 Mg at 2.88 Å
Si ×1 at 0.5648 0.8751 0.6979; neighbours 4 Si at 2.35–2.50 Å, 3 Mg at 2.65–3.08 Å
Si ×1 at 0.6972 0.7238 0.0235; neighbours 2 Si at 2.33–2.38 Å, 4 Mg at 2.64–2.91 Å
Si ×1 at 0.2889 0.2461 0.0602; neighbours 3 Si at 2.44–2.51 Å, 4 Mg at 2.79–2.99 Å
Si ×1 at 0.4733 0.3466 0.5286; neighbours 4 Si at 2.49–2.62 Å, 4 Mg at 2.78–3.08 Å
Si ×1 at 0.5005 0.6831 0.5371; neighbours 2 Si at 2.50–2.62 Å, 4 Mg at 2.68–2.80 Å
Volume 251.4 Å³ per formula unit, formation energy 2.70 eV per formula unit

### Mg14CoTiO16
Space group Pmmm (No. 47), 32 atoms in the conventional cell
Cell: a = 4.205 Å, b = 8.398 Å, c = 8.428 Å
Mg ×1 at 0.0000 0.5000 0.0000; neighbours 6 O at 2.01–2.12 Å
Mg ×1 at 0.0000 0.0000 0.0000; neighbours 6 O at 2.08–2.10 Å
Mg ×2 at 0.5000 0.2600 0.5000; neighbours 6 O at 2.02–2.18 Å
Mg ×2 at 0.5000 0.2519 0.0000; neighbours 6 O at 2.08–2.12 Å
Mg ×2 at 0.5000 0.5000 0.2529; neighbours 6 O at 2.08–2.13 Å
Mg ×2 at 0.5000 0.0000 0.2471; neighbours 6 O at 2.08–2.13 Å
Mg ×4 at 0.0000 0.2561 0.2480; neighbours 6 O at 2.05–2.15 Å
Ti ×1 at 0.0000 0.0000 0.5000; neighbours 6 O at 1.96–2.11 Å
Co ×1 at 0.0000 0.5000 0.5000; neighbours 6 O at 2.10–2.24 Å
O ×2 at 0.0000 0.5000 0.2390; neighbours 5 Mg at 2.01–2.11 Å, 1 Co at 2.20 Å
O ×2 at 0.0000 0.0000 0.2494; neighbours 5 Mg at 2.10–2.15 Å, 1 Ti at 2.11 Å
O ×4 at 0.5000 0.2493 0.2515; neighbours 6 Mg at 2.09–2.12 Å
O ×1 at 0.5000 0.5000 0.5000; neighbours 4 Mg at 2.02–2.08 Å, 2 Co at 2.10 Å
O ×1 at 0.5000 0.0000 0.5000; neighbours 2 Ti at 2.10 Å, 4 Mg at 2.13–2.18 Å
O ×1 at 0.5000 0.5000 0.0000; neighbours 6 Mg at 2.08–2.13 Å
O ×1 at 0.5000 0.0000 0.0000; neighbours 6 Mg at 2.08–2.12 Å
O ×2 at 0.0000 0.2330 0.5000; neighbours 1 Ti at 1.96 Å, 4 Mg at 2.11–2.13 Å, 1 Co at 2.24 Å
O ×2 at 0.0000 0.2472 0.0000; neighbours 6 Mg at 2.08–2.12 Å
Volume 297.6 Å³ per formula unit, formation energy -94.65 eV per formula unit

### MgNiGe
Space group Pnma (No. 62), 12 atoms in the conventional cell
Cell: a = 6.443 Å, b = 4.044 Å, c = 6.917 Å
Mg ×4 at 0.5018 0.7500 0.8127; neighbours 6 Ni at 2.73–3.16 Å, 5 Ge at 2.78–2.83 Å, 4 Mg at 3.29–3.34 Å
Ni ×4 at 0.8463 0.7500 0.0543; neighbours 4 Ge at 2.38–2.42 Å, 6 Mg at 2.73–3.16 Å, 2 Ni at 2.93 Å
Ge ×4 at 0.7107 0.7500 0.3805; neighbours 4 Ni at 2.38–2.42 Å, 5 Mg at 2.78–2.83 Å
Volume 45.1 Å³ per formula unit, formation energy -1.15 eV per formula unit